Relaxed crystal structure (calculated, from a machine-learned potential, ±0.03 eV per atom)

### CsGdMo2O8
Space group Pccm (No. 49), 24 atoms in the conventional cell
Cell: a = 5.059 Å, b = 9.433 Å, c = 8.011 Å
Cs ×2 at 0.5000 0.0000 0.7500
Gd ×2 at 0.5000 0.5000 0.7500
Mo ×4 at 0.0229 0.6968 0.0000
O ×4 at 0.7543 0.5641 0.0000
O ×8 at 0.7624 0.6918 0.6752
O ×4 at 0.8802 0.8616 0.0000
Volume 191.1 Å³ per formula unit, formation energy -30.76 eV per formula unit

Relaxed crystal structures (±5 kJ/mol per atom)

NdFe4P12
Space group Im-3 (No. 204), 34 atoms in the conventional cell
Cell: a = 7.775 Å
Nd ×2 at 0.0000 0.0000 0.0000
Fe ×8 at 0.2500 0.2500 0.7500
P ×24 at 0.6470 0.8503 0.0000
Volume 235.0 Å³ per formula unit, formation energy -1004 kJ/mol

---

Cs3LaBr6
Space group C2/c (No. 15), 80 atoms in the conventional cell
Cell: a = 28.259 Å, b = 8.567 Å, c = 13.563 Å, β = 98.90 °
Cs ×8 at 0.8434 0.3174 0.8549
Cs ×8 at 0.9515 0.7000 0.0790
Cs ×8 at 0.6591 0.6760 0.2967
La ×4 at 0.7500 0.7500 0.0000
La ×4 at 0.5000 0.6987 0.2500
Br ×8 at 0.8278 0.5382 0.0827
Br ×8 at 0.5610 0.9402 0.1796
Br ×8 at 0.8297 0.9527 0.9689
Br ×8 at 0.7505 0.6087 0.8027
Br ×8 at 0.9423 0.2412 0.0562
Br ×8 at 0.5605 0.4408 0.2019
Volume 405.5 Å³ per formula unit, formation energy -2102 kJ/mol